## Relaxed crystal structures (computed, machine-learned potential, ±3 kJ/mol per atom)

Ba3MnF12
Space group P1 (No. 1), 16 atoms in the conventional cell
Cell: a = 7.230 Å, b = 7.254 Å, c = 7.277 Å, α = 107.87 °, β = 115.20 °, γ = 100.89 °
Ba ×1 at 0.2633 0.6210 0.9029
Ba ×1 at 0.9176 0.9153 0.4712
Ba ×1 at 0.5585 0.1952 0.0094
Mn ×1 at 0.9138 0.9136 0.9660
F ×1 at 0.8743 0.7050 0.7248
F ×1 at 0.9541 0.1208 0.2087
F ×1 at 0.2574 0.8365 0.6872
F ×1 at 0.5907 0.5671 0.1880
F ×1 at 0.7665 0.2591 0.4685
F ×1 at 0.9435 0.4635 0.0163
F ×1 at 0.7809 0.0344 0.7928
F ×1 at 0.2453 0.2605 0.7314
F ×1 at 0.0503 0.7917 0.1435
F ×1 at 0.5552 0.9857 0.2522
F ×1 at 0.1706 0.0550 0.0082
F ×1 at 0.6581 0.7755 0.9290
Volume 305.2 Å³ per formula unit, formation energy -4618 kJ/mol

Ba3MnF12
Space group P1 (No. 1), 16 atoms in the conventional cell
Cell: a = 4.290 Å, b = 7.962 Å, c = 8.100 Å, α = 111.21 °, β = 94.13 °, γ = 91.47 °
Ba ×1 at 0.0054 0.5589 0.9928
Ba ×1 at 0.5803 0.5173 0.4371
Ba ×1 at 0.1041 0.0142 0.5576
Mn ×1 at 0.0945 0.0673 0.0624
F ×1 at 0.0701 0.2675 0.2521
F ×1 at 0.6299 0.2525 0.7040
F ×1 at 0.1256 0.4675 0.6460
F ×1 at 0.5204 0.4827 0.1063
F ×1 at 0.0679 0.6614 0.3518
F ×1 at 0.4689 0.6150 0.7933
F ×1 at 0.0553 0.9327 0.1957
F ×1 at 0.5987 0.1745 0.4530
F ×1 at 0.0565 0.1937 0.9222
F ×1 at 0.5991 0.8584 0.5800
F ×1 at 0.5018 0.0682 0.0711
F ×1 at 0.0214 0.8684 0.8747
Volume 256.8 Å³ per formula unit, formation energy -4621 kJ/mol

BaMnF5
Space group P2_12_12_1 (No. 19), 28 atoms in the conventional cell
Cell: a = 4.811 Å, b = 5.770 Å, c = 14.047 Å
Ba ×4 at 0.7347 0.6319 0.1616
Mn ×4 at 0.3405 0.1162 0.0839
F ×4 at 0.9986 0.6130 0.9873
F ×4 at 0.6922 0.6260 0.8231
F ×4 at 0.2018 0.3561 0.1582
F ×4 at 0.6439 0.1183 0.1651
F ×4 at 0.5486 0.3769 0.0032
Volume 97.5 Å³ per formula unit, formation energy -2310 kJ/mol

NaBa2Mn3F11
Space group R3c (No. 161), 102 atoms in the conventional cell
Cell: a = 6.959 Å, c = 35.103 Å
Ba ×6 at 0.3333 0.6667 0.3554
Ba ×6 at 0.6667 0.3333 0.6434
Na ×6 at 0.0000 0.0000 0.5000
Mn ×18 at 0.7811 0.1101 0.4164
F ×6 at 0.0000 0.0000 0.5741
F ×6 at 0.0000 0.0000 0.4307
F ×18 at 0.6989 0.7297 0.6391
F ×18 at 0.3142 0.2693 0.3597
F ×18 at 0.9243 0.5690 0.5823
Volume 245.4 Å³ per formula unit, formation energy -5602 kJ/mol

NaBa3Mn4Si6O22F
Space group Pnma (No. 62), 148 atoms in the conventional cell
Cell: a = 22.720 Å, b = 12.267 Å, c = 6.974 Å
Ba ×4 at 0.9995 0.2500 0.5435
Ba ×8 at 0.2013 0.0055 0.9936
Na ×4 at 0.5517 0.2500 0.4226
Mn ×8 at 0.1534 0.1307 0.5131
Mn ×8 at 0.3475 0.1176 0.0015
Si ×8 at 0.0611 0.0122 0.2557
Si ×4 at 0.2628 0.2500 0.2802
Si ×4 at 0.2617 0.2500 0.6850
Si ×8 at 0.0588 0.0318 0.8220
O ×4 at 0.2994 0.2500 0.4825
O ×4 at 0.3104 0.2500 0.8478
O ×8 at 0.4170 0.0099 0.5335
O ×4 at 0.1920 0.2500 0.3497
O ×8 at 0.1196 0.0279 0.6921
O ×8 at 0.1862 0.0046 0.3909
O ×8 at 0.4916 0.0527 0.2384
O ×8 at 0.0270 0.1429 0.8416
O ×8 at 0.2783 0.1373 0.1728
O ×8 at 0.2217 0.1394 0.6817
O ×8 at 0.0914 0.1244 0.3353
O ×8 at 0.4200 0.0935 0.8770
O ×4 at 0.6214 0.2500 0.8727
F ×4 at 0.3840 0.2500 0.1236
Volume 486.0 Å³ per formula unit, formation energy -10062 kJ/mol

Ba5Mn3O12F
Space group P6_3/m (No. 176), 42 atoms in the conventional cell
Cell: a = 10.321 Å, c = 7.838 Å
Ba ×4 at 0.6667 0.3333 0.4982
Ba ×6 at 0.2562 0.0165 0.7500
Mn ×6 at 0.0328 0.6321 0.7500
O ×6 at 0.4811 0.3253 0.7500
O ×6 at 0.1246 0.5339 0.7500
O ×12 at 0.0929 0.7459 0.5771
F ×2 at 0.0000 0.0000 0.7500
Volume 361.5 Å³ per formula unit, formation energy -5290 kJ/mol

BaMnOF5
Space group P2_1/m (No. 11), 16 atoms in the conventional cell
Cell: a = 5.793 Å, b = 7.927 Å, c = 5.924 Å, β = 111.45 °
Ba ×2 at 0.4269 0.2500 0.1419
Mn ×2 at 0.0000 0.0000 0.5000
O ×2 at 0.8600 0.2500 0.9382
F ×2 at 0.8797 0.2500 0.4756
F ×4 at 0.1791 0.0452 0.3083
F ×4 at 0.2863 0.0358 0.7780
Volume 126.6 Å³ per formula unit, formation energy -2057 kJ/mol

Ba5Mn3O12F
Space group P6_3/m (No. 176), 42 atoms in the conventional cell
Cell: a = 10.252 Å, c = 7.645 Å
Ba ×4 at 0.3333 0.6667 0.0034
Ba ×6 at 0.9880 0.7630 0.2500
Mn ×6 at 0.5985 0.6255 0.2500
O ×6 at 0.6865 0.5231 0.2500
O ×6 at 0.4077 0.5215 0.2500
O ×12 at 0.6519 0.7424 0.0751
F ×2 at 0.0000 0.0000 0.0000
Volume 347.9 Å³ per formula unit, formation energy -5260 kJ/mol